Relaxed crystal structure (computed, ±0.03 eV per atom)

### LiMnF4
Space group P2_1 (No. 4), 72 atoms in the conventional cell
Cell: a = 7.393 Å, b = 14.945 Å, c = 7.787 Å, β = 105.10 °
Li ×2 at 0.8160 0.8717 0.9418
Li ×2 at 0.8050 0.2073 0.8959
Li ×2 at 0.5701 0.3420 0.0555
Li ×2 at 0.5619 0.0289 0.0854
Li ×2 at 0.7640 0.6778 0.1071
Li ×2 at 0.8291 0.5033 0.8883
Mn ×2 at 0.0118 0.5171 0.3157
Mn ×2 at 0.9783 0.8528 0.3359
Mn ×2 at 0.8815 0.1867 0.3170
Mn ×2 at 0.4960 0.0315 0.6983
Mn ×2 at 0.3826 0.1908 0.3133
Mn ×2 at 0.5146 0.3594 0.6383
F ×2 at 0.9775 0.9289 0.1481
F ×2 at 0.0463 0.4161 0.2008
F ×2 at 0.9820 0.7515 0.1599
F ×2 at 0.9031 0.5707 0.0969
F ×2 at 0.7802 0.0886 0.1895
F ×2 at 0.9023 0.9609 0.4706
F ×2 at 0.7657 0.2638 0.1009
F ×2 at 0.9870 0.6197 0.4355
F ×2 at 0.9923 0.7834 0.5400
F ×2 at 0.9084 0.6740 0.7670
F ×2 at 0.7693 0.3683 0.5866
F ×2 at 0.7200 0.8400 0.2566
F ×2 at 0.7323 0.4809 0.3227
F ×2 at 0.7338 0.0766 0.7332
F ×2 at 0.6715 0.2018 0.3978
F ×2 at 0.6185 0.6304 0.4841
F ×2 at 0.6195 0.8022 0.5747
F ×2 at 0.6109 0.4200 0.8562
F ×2 at 0.3618 0.2548 0.1017
F ×2 at 0.5379 0.9655 0.4953
F ×2 at 0.5868 0.2562 0.7475
F ×2 at 0.5915 0.9377 0.9009
F ×2 at 0.3846 0.0857 0.1954
F ×2 at 0.5432 0.6043 0.1216
Volume 69.2 Å³ per formula unit, formation energy -17.12 eV per formula unit

---

Crystal structures of LiMn3O2F6 (±7 meV/atom)

a) P-1, 135.0 Å³ per formula unit, energy above the lowest 46 meV/atom
   Li: 6 F at 1.93–2.22 Å
   Mn: 2 O at 1.87–1.91 Å, 4 F at 1.90–2.19 Å, 0 to 1 Mn at 2.82 Å
   O: 3 Mn at 1.87–1.91 Å
   F: 2 Mn at 1.90–2.19 Å, 1 Li at 1.93–2.22 Å
b) P-1, 126.6 Å³ per formula unit, energy above the lowest 36 meV/atom
   Li: 5 F at 1.91–2.21 Å, 1 O at 2.03 Å
   Mn: 1 to 2 O at 1.80–1.96 Å, 4 to 5 F at 1.88–2.17 Å
   O: 2 to 3 Mn at 1.80–1.96 Å, 0 to 1 Li at 2.03 Å
   F: 2 to 3 Mn at 1.88–2.17 Å, 0 to 1 Li at 1.91–2.21 Å
c) P-1, 127.8 Å³ per formula unit, energy above the lowest 0 meV/atom
   Li: 6 F at 1.87–2.13 Å
   Mn: 4 F at 1.89–2.16 Å, 2 O at 1.82–2.09 Å
   O: 3 Mn at 1.82–2.09 Å
   F: 2 Mn at 1.89–2.16 Å, 1 Li at 1.87–2.13 Å

---

Relaxed crystal structures (±0.05 eV/atom)

### Mn2OF3
Space group Pmc2_1 (No. 26), 12 atoms in the conventional cell
Cell: a = 2.963 Å, b = 5.264 Å, c = 10.154 Å
Mn ×2 at 0.0000 0.1306 0.8452
Mn ×2 at 0.5000 0.6789 0.6402
O ×2 at 0.0000 0.8186 0.7287
F ×2 at 0.0000 0.5388 0.5336
F ×2 at 0.5000 0.0533 0.9798
F ×2 at 0.5000 0.3403 0.7535
Volume 79.2 Å³ per formula unit, formation energy -2.568 eV/atom

---

### Ag33Pb14O42
Space group P-1 (No. 2), 89 atoms in the conventional cell
Cell: a = 8.681 Å, b = 8.692 Å, c = 18.716 Å, α = 86.40 °, β = 85.98 °, γ = 71.32 °
Ag ×2 at 0.9264 0.4384 0.8616
Ag ×2 at 0.2072 0.2238 0.9356
Ag ×2 at 0.0426 0.0453 0.8191
Ag ×2 at 0.4211 0.9371 0.8568
Ag ×2 at 0.3565 0.8600 0.7132
Ag ×2 at 0.6406 0.6469 0.7868
Ag ×2 at 0.4751 0.4775 0.6786
Ag ×2 at 0.8604 0.3595 0.7149
Ag ×2 at 0.7741 0.3019 0.5712
Ag ×2 at 0.8161 0.8127 0.8957
Ag ×2 at 0.0703 0.0718 0.6389
Ag ×2 at 0.9006 0.9012 0.5314
Ag ×2 at 0.3007 0.7740 0.5704
Ag ×2 at 0.2378 0.2425 0.7535
Ag ×2 at 0.3304 0.3289 0.3911
Ag ×1 at 0.5000 0.0000 0.0000
Ag ×2 at 0.6130 0.6217 0.9597
Pb ×2 at 0.2551 0.5981 0.8593
Pb ×2 at 0.5941 0.2649 0.8586
Pb ×2 at 0.6891 0.0282 0.7134
Pb ×2 at 0.0245 0.6920 0.7134
Pb ×2 at 0.1246 0.4518 0.5697
Pb ×2 at 0.4510 0.1253 0.5699
Pb ×2 at 0.8362 0.1699 0.0007
O ×2 at 0.3627 0.7486 0.9174
O ×2 at 0.1104 0.4960 0.7960
O ×2 at 0.3625 0.3676 0.9201
O ×2 at 0.4895 0.4967 0.7987
O ×2 at 0.7426 0.3664 0.9199
O ×2 at 0.4916 0.1184 0.7958
O ×2 at 0.7914 0.1759 0.7757
O ×2 at 0.5407 0.9275 0.6514
O ×2 at 0.7916 0.7970 0.7747
O ×2 at 0.9205 0.9219 0.6516
O ×2 at 0.1725 0.7930 0.7752
O ×2 at 0.9249 0.5429 0.6516
O ×2 at 0.2245 0.5989 0.6330
O ×2 at 0.9685 0.3518 0.5107
O ×2 at 0.2197 0.2221 0.6334
O ×2 at 0.3496 0.3486 0.5092
O ×2 at 0.5974 0.2263 0.6332
O ×2 at 0.3512 0.9687 0.5108
O ×2 at 0.9380 0.3129 0.0610
O ×2 at 0.6860 0.0679 0.9393
O ×2 at 0.9346 0.9348 0.0609
Volume 1333.3 Å³ per formula unit, formation energy -0.543 eV/atom

---

### NaNbCl6
Space group P2_1/c (No. 14), 32 atoms in the conventional cell
Cell: a = 6.276 Å, b = 6.763 Å, c = 18.765 Å, β = 90.90 °
Na ×4 at 0.2981 0.8089 0.7482
Nb ×4 at 0.7593 0.7140 0.6112
Cl ×4 at 0.8826 0.8185 0.2367
Cl ×4 at 0.0569 0.6035 0.0882
Cl ×4 at 0.5793 0.4927 0.1531
Cl ×4 at 0.6041 0.7479 0.0026
Cl ×4 at 0.4498 0.9661 0.1531
Cl ×4 at 0.9150 0.0845 0.0876
Volume 199.1 Å³ per formula unit, formation energy -1.587 eV/atom

---

### Fe5O7F3
Space group P1 (No. 1), 30 atoms in the conventional cell
Cell: a = 4.572 Å, b = 4.574 Å, c = 14.764 Å, α = 89.60 °, β = 89.71 °, γ = 87.31 °
Fe ×1 at 0.9965 0.0059 0.9905
Fe ×1 at 0.0215 0.9723 0.8045
Fe ×1 at 0.0003 0.0074 0.5996
Fe ×1 at 0.0130 0.0148 0.4031
Fe ×1 at 0.0033 0.0070 0.2035
Fe ×1 at 0.4902 0.5079 0.9048
Fe ×1 at 0.4777 0.4790 0.4981
Fe ×1 at 0.5250 0.5438 0.6941
Fe ×1 at 0.4714 0.4744 0.2994
Fe ×1 at 0.4992 0.5038 0.1012
O ×1 at 0.2065 0.2001 0.8991
O ×1 at 0.1825 0.1872 0.5051
O ×1 at 0.1826 0.1858 0.3007
O ×1 at 0.3043 0.6983 0.0097
O ×1 at 0.3279 0.6910 0.7981
O ×1 at 0.3010 0.7004 0.5932
O ×1 at 0.2952 0.6820 0.4044
O ×1 at 0.3002 0.6908 0.1960
O ×1 at 0.6904 0.3121 0.0080
O ×1 at 0.6959 0.3046 0.5944
O ×1 at 0.6792 0.2971 0.4046
O ×1 at 0.6869 0.3041 0.1958
O ×1 at 0.8036 0.7969 0.9001
O ×1 at 0.8278 0.8229 0.6949
F ×1 at 0.2167 0.2066 0.6996
F ×1 at 0.1880 0.1945 0.0997
F ×1 at 0.7197 0.3038 0.7957
F ×1 at 0.7946 0.7973 0.4987
F ×1 at 0.8066 0.8130 0.1016
F ×1 at 0.7923 0.7953 0.3017
Volume 154.2 Å³ per formula unit, formation energy -1.729 eV/atom

---

### Tl2MgCu2O4
Space group Pm (No. 6), 9 atoms in the conventional cell
Cell: a = 5.479 Å, b = 5.504 Å, c = 5.586 Å, β = 90.79 °
Mg ×1 at 0.0762 0.0000 0.0495
Tl ×1 at 0.6993 0.0000 0.6312
Tl ×1 at 0.0625 0.5000 0.3384
Cu ×1 at 0.5642 0.5000 0.0434
Cu ×1 at 0.5692 0.0000 0.1117
O ×2 at 0.3270 0.2487 0.1196
O ×2 at 0.8020 0.2385 0.0017
Volume 168.4 Å³ per formula unit, formation energy -0.967 eV/atom

---

### Cu2FeS2O8
Space group Pc (No. 7), 26 atoms in the conventional cell
Cell: a = 6.587 Å, b = 6.567 Å, c = 9.271 Å, β = 126.08 °
Fe ×2 at 0.9942 0.7282 0.0048
Cu ×2 at 0.4909 0.9563 0.7200
Cu ×2 at 0.4815 0.5380 0.2648
S ×2 at 0.1813 0.6690 0.3964
S ×2 at 0.8379 0.8650 0.6128
O ×2 at 0.6458 0.2915 0.3181
O ×2 at 0.3408 0.2049 0.6751
O ×2 at 0.6191 0.0166 0.0738
O ×2 at 0.3924 0.4705 0.9312
O ×2 at 0.0431 0.1581 0.3026
O ×2 at 0.9633 0.3515 0.6985
O ×2 at 0.9220 0.0454 0.0093
O ×2 at 0.0877 0.4444 0.9928
Volume 162.1 Å³ per formula unit, formation energy -1.039 eV/atom

---

### Li4Ni3Fe3Nb2O16
Space group P1 (No. 1), 28 atoms in the conventional cell
Cell: a = 5.771 Å, b = 5.812 Å, c = 9.561 Å, α = 90.60 °, β = 90.76 °, γ = 119.13 °
Li ×1 at 0.3316 0.6684 0.0990
Li ×1 at 0.0090 0.0221 0.0103
Li ×1 at 0.0067 0.0055 0.5086
Li ×1 at 0.6666 0.3202 0.5975
Nb ×1 at 0.3411 0.6601 0.5051
Nb ×1 at 0.6730 0.3519 0.0071
Fe ×1 at 0.6581 0.8314 0.7823
Fe ×1 at 0.1693 0.8291 0.7810
Fe ×1 at 0.8313 0.6579 0.2816
Ni ×1 at 0.1747 0.3425 0.7864
Ni ×1 at 0.8312 0.1695 0.2851
Ni ×1 at 0.3393 0.1708 0.2854
O ×1 at 0.6635 0.8232 0.4092
O ×1 at 0.4745 0.9600 0.6538
O ×1 at 0.3304 0.6581 0.8905
O ×1 at 0.0027 0.0152 0.6955
O ×1 at 0.0033 0.0071 0.1967
O ×1 at 0.1538 0.8126 0.4144
O ×1 at 0.4934 0.5189 0.6532
O ×1 at 0.0369 0.5011 0.6620
O ×1 at 0.8383 0.6727 0.9079
O ×1 at 0.1619 0.3191 0.4014
O ×1 at 0.9671 0.4857 0.1532
O ×1 at 0.5171 0.4878 0.1543
O ×1 at 0.6616 0.3194 0.3853
O ×1 at 0.8115 0.1557 0.9134
O ×1 at 0.5156 0.0407 0.1669
O ×1 at 0.3278 0.1755 0.9051
Volume 280.1 Å³ per formula unit, formation energy -1.953 eV/atom

---

### ErSi
Space group Pnma (No. 62), 8 atoms in the conventional cell
Cell: a = 7.741 Å, b = 3.791 Å, c = 5.581 Å
Er ×4 at 0.6793 0.2500 0.3841
Si ×4 at 0.5385 0.2500 0.8692
Volume 41.0 Å³ per formula unit, formation energy -0.890 eV/atom

---

Crystal structures of Li6MnO3F3 (±8 kJ/mol)

1) P1, 123.1 Å³ per formula unit, energy above the lowest 0.0 kJ/mol; a = 5.041 Å, b = 5.046 Å, c = 10.227 Å, α = 98.0 °, β = 101.8 °, γ = 100.6 °
   Li: 1 to 3 F at 1.84–2.35 Å, 2 to 3 O at 1.85–2.44 Å
   Mn: 3 O at 1.84–1.89 Å, 3 F at 2.07–2.35 Å
   O: 4 to 5 Li at 1.85–2.44 Å, 1 Mn at 1.84–1.89 Å
   F: 4 to 5 Li at 1.84–2.35 Å, 1 Mn at 2.07–2.35 Å

2) P1, 123.0 Å³ per formula unit, energy above the lowest 3.3 kJ/mol; a = 5.125 Å, b = 6.318 Å, c = 7.862 Å, α = 89.6 °, β = 88.0 °, γ = 75.3 °
   Li: 1 to 4 O at 1.86–2.37 Å, 1 to 4 F at 1.84–2.23 Å
   Mn: 3 O at 1.83–1.90 Å, 3 F at 2.06–2.26 Å
   O: 1 Mn at 1.83–1.90 Å, 4 to 5 Li at 1.86–2.37 Å
   F: 4 to 5 Li at 1.84–2.23 Å, 1 Mn at 2.06–2.26 Å

---

Crystal structures of Mn2F7 (±1.4 kcal/mol)

1) P2_1, 113.8 Å³ per formula unit, energy above the lowest 0.0 kcal/mol; a = 7.167 Å, b = 4.979 Å, c = 12.862 Å, β = 97.5 °
   Mn: 6 F at 1.69–2.08 Å
   F: 1 to 2 Mn at 1.69–2.08 Å
2) P-1, 121.8 Å³ per formula unit, energy above the lowest 13.5 kcal/mol; a = 5.166 Å, b = 6.034 Å, c = 8.431 Å, α = 72.4 °, β = 76.6 °, γ = 84.2 °
   Mn: 6 F at 1.70–2.10 Å
   F: 1 to 3 Mn at 1.70–2.10 Å
3) Cc, 114.9 Å³ per formula unit, energy above the lowest 5.9 kcal/mol; a = 5.050 Å, b = 9.569 Å, c = 9.747 Å, β = 102.7 °
   Mn: 6 F at 1.71–2.15 Å
   F: 1 to 2 Mn at 1.71–2.15 Å
4) P2_1/c, 122.1 Å³ per formula unit, energy above the lowest 12.9 kcal/mol; a = 7.054 Å, b = 7.196 Å, c = 9.660 Å, β = 95.3 °
   Mn: 6 F at 1.70–2.14 Å
   F: 1 to 2 Mn at 1.70–2.14 Å

---

Relaxed crystal structure (±3 kJ/mol per atom)

### MgMn6O10F2
Space group P1 (No. 1), 19 atoms in the conventional cell
Cell: a = 5.456 Å, b = 5.773 Å, c = 7.446 Å, α = 107.04 °, β = 96.83 °, γ = 113.01 °
Mg ×1 at 0.0439 0.0082 0.5019; neighbours 2 F at 1.92–1.98 Å, 4 O at 1.97–2.24 Å
Mn ×1 at 0.3133 0.5419 0.8631; neighbours 5 O at 1.89–2.10 Å
Mn ×1 at 0.6572 0.0056 0.6909; neighbours 5 O at 1.84–1.96 Å, 1 F at 1.94 Å, 1 Mn at 2.76 Å
Mn ×1 at 0.4099 0.8976 0.2571; neighbours 5 O at 1.82–2.56 Å
Mn ×1 at 0.6774 0.4662 0.1460; neighbours 6 O at 1.91–2.64 Å
Mn ×1 at 0.0021 0.4853 0.4897; neighbours 4 O at 1.88–1.91 Å, 1 F at 2.20 Å
Mn ×1 at 0.9905 0.0129 0.0031; neighbours 5 O at 1.84–1.93 Å, 1 F at 2.05 Å, 1 Mn at 2.76 Å
O ×1 at 0.3518 0.7037 0.6745; neighbours 3 Mn at 1.84–1.90 Å
O ×1 at 0.0567 0.6865 0.3242; neighbours 3 Mn at 1.90–2.05 Å, 1 Mg at 1.97 Å
O ×1 at 0.7604 0.1758 0.9576; neighbours 3 Mn at 1.84–2.09 Å
O ×1 at 0.8987 0.8658 0.7359; neighbours 2 Mn at 1.84 Å, 1 Mg at 2.24 Å
O ×1 at 0.1971 0.8295 0.0224; neighbours 3 Mn at 1.82–2.10 Å
O ×1 at 0.6286 0.8391 0.4256; neighbours 3 Mn at 1.82–2.64 Å, 1 Mg at 2.01 Å
O ×1 at 0.6452 0.2749 0.3190; neighbours 3 Mn at 1.88–1.92 Å
O ×1 at 0.9704 0.3042 0.6698; neighbours 3 Mn at 1.91–1.96 Å, 1 Mg at 2.01 Å
O ×1 at 0.2949 0.3324 0.0240; neighbours 3 Mn at 1.89–1.92 Å
O ×1 at 0.6775 0.7320 0.0338; neighbours 4 Mn at 1.91–2.56 Å
F ×1 at 0.0931 0.1734 0.3018; neighbours 1 Mg at 1.98 Å, 2 Mn at 2.05–2.20 Å
F ×1 at 0.4266 0.1771 0.6430; neighbours 1 Mg at 1.92 Å, 1 Mn at 1.94 Å
Volume 199.0 Å³ per formula unit, formation energy -3922 kJ/mol

---

Mn fluorides (±0.03 eV per atom of the compound)

- MnF2: F per Mn 2.00, formation energy per Mn -8.97 eV, formation energy per F -4.48 eV
- Mn2F5: F per Mn 2.50, formation energy per Mn -9.81 eV, formation energy per F -3.92 eV
- MnF3: F per Mn 3.00, formation energy per Mn -10.84 eV, formation energy per F -3.61 eV
- Mn2F7: F per Mn 3.50, formation energy per Mn -11.08 eV, formation energy per F -3.16 eV
- MnF4: F per Mn 4.00, formation energy per Mn -11.49 eV, formation energy per F -2.87 eV

4 MnF2 + F2 -> 2 Mn2F5: -3.38 ± 0.3 eV, or -1.69 per F
2 Mn2F5 + F2 -> 4 MnF3: -4.12 ± 0.3 eV, or -2.06 per F
2 Mn2F7 + F2 → 4 MnF4: -1.65 ± 0.4 eV, or -0.83 per F

---

Relaxed crystal structure (±0.03 eV per atom)

Mn6OF11
Space group C2 (No. 5), 36 atoms in the conventional cell
Cell: a = 9.488 Å, b = 6.678 Å, c = 7.601 Å, β = 110.63 °
Mn ×4 at 0.6595 0.0116 0.1596; neighbours 1 O at 2.06 Å, 5 F at 2.10–2.22 Å
Mn ×4 at 0.3318 0.0044 0.3329; neighbours 6 F at 2.05–2.15 Å
Mn ×2 at 0.5000 0.5003 0.5000; neighbours 6 F at 2.10 Å
Mn ×2 at 0.5000 0.4762 0.0000; neighbours 1 O at 1.78 Å, 5 F at 2.00–2.06 Å
O ×2 at 0.5000 0.2103 0.0000; neighbours 3 Mn at 1.78–2.06 Å
F ×4 at 0.3268 0.3109 0.3333; neighbours 3 Mn at 2.05–2.14 Å
F ×4 at 0.9046 0.9979 0.7122; neighbours 3 Mn at 2.06–2.15 Å
F ×4 at 0.5635 0.0016 0.3697; neighbours 3 Mn at 2.10–2.12 Å
F ×4 at 0.2240 0.9951 0.0331; neighbours 3 Mn at 2.05–2.15 Å
F ×4 at 0.6672 0.6973 0.6624; neighbours 3 Mn at 2.05–2.12 Å
F ×2 at 0.5000 0.7757 0.0000; neighbours 3 Mn at 2.00–2.22 Å
Volume 225.4 Å³ per formula unit, formation energy -51.39 eV per formula unit